## Crystal structures of Li2CuFe3O8 (calculated, ±9 kJ/mol)

1) P-1, 141.2 Å³ per formula unit, energy above the lowest 63.9 kJ/mol; a = 5.726 Å, b = 5.730 Å, c = 5.887 Å, α = 118.8 °, β = 118.6 °, γ = 90.7 °
   Li: 6 O at 2.04–2.29 Å
   Fe: 6 O at 1.80–2.07 Å
   Cu: 6 O at 1.83–2.32 Å
   O: 0 to 1 Cu at 1.83–2.32 Å, 2 to 3 Fe at 1.80–2.07 Å, 1 to 2 Li at 2.04–2.29 Å
2) P4_32_12, 133.1 Å³ per formula unit, energy above the lowest 0.0 kJ/mol; a = 8.005 Å, c = 8.310 Å
   Li: 4 O at 1.92–1.97 Å
   Fe: 6 O at 1.84–1.93 Å
   Cu: 6 O at 1.99–2.20 Å
   O: 2 to 3 Fe at 1.84–1.93 Å, 1 Li at 1.92–1.97 Å, 0 to 1 Cu at 1.99–2.20 Å
3) C2/m, 139.6 Å³ per formula unit, energy above the lowest 75.0 kJ/mol; a = 10.067 Å, b = 5.806 Å, c = 5.867 Å, β = 125.5 °
   Li: 6 O at 2.09–2.16 Å
   Fe: 6 O at 1.86–2.04 Å
   Cu: 6 O at 1.93–1.99 Å
   O: 0 to 1 Cu at 1.93–1.99 Å, 2 to 3 Fe at 1.86–2.04 Å, 1 to 2 Li at 2.09–2.16 Å

## Crystal structures of Li2CuFeO4 (±7 meV/atom)

1) P2/m, 69.8 Å³ per formula unit, relative energy 8 meV/atom
   Li: 6 O at 2.11 Å
   Li: 6 O at 2.10 Å
   Fe: 6 O at 2.01 Å
   Cu: 6 O at 2.00 Å
   O: 1 Cu at 2.00 Å, 2 Fe at 2.01 Å, 3 Li at 2.11 Å
   O: 2 Cu at 2.00 Å, 1 Fe at 2.01 Å, 3 Li at 2.10–2.12 Å

2) I-4m2, 68.0 Å³ per formula unit, relative energy 0 meV/atom
   Li: 6 O at 2.02–2.23 Å
   Li: 6 O at 2.02–2.22 Å
   Fe: 6 O at 1.95–2.02 Å
   Cu: 6 O at 1.95–2.02 Å
   O: 1 Cu at 1.95 Å, 2 Fe at 2.02 Å, 3 Li at 2.02–2.23 Å
   O: 1 Fe at 1.95 Å, 3 Li at 2.02–2.22 Å, 2 Cu at 2.02 Å

3) Imma, 69.2 Å³ per formula unit, relative energy 15 meV/atom
   Li: 4 O at 2.05 Å
   Li: 6 O at 2.06–2.10 Å
   Fe: 6 O at 1.90–1.92 Å
   Cu: 6 O at 1.95–2.32 Å
   O: 2 Fe at 1.92 Å, 3 Li at 2.05–2.10 Å, 1 Cu at 2.32 Å
   O: 1 Fe at 1.90 Å, 2 Cu at 1.95 Å, 2 Li at 2.06 Å